# Crystal structures (calculated, ±0.03 eV/atom)

### Re3S4O9
Space group R-3 (No. 148), 96 atoms in the conventional cell
Cell: a = 14.687 Å, c = 9.642 Å
Re ×18 at 0.7114 0.2259 0.6871; neighbours 1 O at 1.68 Å, 4 S at 2.38 Å
S ×6 at 0.6667 0.3333 0.5519; neighbours 3 Re at 2.38 Å
S ×18 at 0.5283 0.1375 0.7400; neighbours 3 Re at 2.38 Å
O ×18 at 0.4091 0.4868 0.9169; neighbours 1 Re at 1.68 Å
O ×18 at 0.1000 0.3933 0.7436; neighbours 1 O at 1.21 Å
O ×18 at 0.2187 0.0788 0.0594; neighbours 1 O at 1.21 Å
Volume 300.2 Å³ per formula unit, formation energy -0.383 eV/atom

---

### SrRe3S4O11
Space group P-1 (No. 2), 38 atoms in the conventional cell
Cell: a = 8.000 Å, b = 8.565 Å, c = 11.724 Å, α = 99.35 °, β = 94.43 °, γ = 116.64 °
Sr ×2 at 0.1641 0.3328 0.9358; neighbours 10 O at 2.48–3.09 Å
Re ×2 at 0.8110 0.1724 0.6221; neighbours 1 O at 1.70 Å, 4 S at 2.37–2.39 Å
Re ×2 at 0.6405 0.9124 0.3428; neighbours 1 O at 1.69 Å, 4 S at 2.38 Å
Re ×2 at 0.5439 0.2628 0.4250; neighbours 1 O at 1.68 Å, 4 S at 2.37–2.39 Å
S ×2 at 0.7652 0.8850 0.5251; neighbours 3 Re at 2.38 Å
S ×2 at 0.4173 0.0010 0.2716; neighbours 3 Re at 2.37 Å
S ×2 at 0.6379 0.3363 0.6317; neighbours 3 Re at 2.37 Å
S ×2 at 0.8214 0.2246 0.4283; neighbours 3 Re at 2.38 Å
O ×2 at 0.0205 0.2957 0.7160; neighbours 1 Re at 1.70 Å, 1 Sr at 2.65 Å
O ×2 at 0.7355 0.8467 0.2329; neighbours 1 Re at 1.69 Å, 1 Sr at 2.70 Å
O ×2 at 0.5798 0.4472 0.3754; neighbours 1 Re at 1.68 Å
O ×2 at 0.9269 0.4477 0.9556; neighbours 1 O at 1.35 Å, 2 Sr at 2.50 Å
O ×2 at 0.4853 0.5010 0.0560; neighbours 1 O at 1.35 Å, 2 Sr at 2.48–2.50 Å
O ×2 at 0.8914 0.0408 0.9396; neighbours 1 O at 1.27 Å, 1 Sr at 2.48 Å
O ×2 at 0.1773 0.0703 0.9959; neighbours 1 O at 1.27 Å, 1 Sr at 2.51 Å
O ×2 at 0.8945 0.7984 0.7622; neighbours 1 O at 1.21 Å
O ×2 at 0.1124 0.3032 0.1749; neighbours 1 O at 1.21 Å, 1 Sr at 2.90 Å
O ×2 at 0.7122 0.3109 0.1454; neighbours 1 O at 1.21 Å, 1 Sr at 3.09 Å
O ×2 at 0.6343 0.1761 0.0687; neighbours 1 O at 1.21 Å
Volume 349.1 Å³ per formula unit, formation energy -0.602 eV/atom